# Relaxed crystal structures (calculated, machine-learned potential, ±0.05 eV/atom)

### BeLa3GaS7
Space group P6_3 (No. 173), 24 atoms in the conventional cell
Cell: a = 9.894 Å, c = 6.394 Å
La ×6 at 0.1594 0.7830 0.2283; neighbours 8 S at 2.86–3.88 Å
Be ×2 at 0.0000 0.0000 0.8358; neighbours 3 S at 2.02 Å
Ga ×2 at 0.6667 0.3333 0.1511; neighbours 4 S at 2.26–2.28 Å
S ×2 at 0.6667 0.3333 0.5052; neighbours 1 Ga at 2.26 Å, 3 La at 2.88 Å
S ×6 at 0.5263 0.4363 0.0090; neighbours 1 Ga at 2.28 Å, 4 La at 2.90–3.88 Å
S ×6 at 0.2337 0.1007 0.3090; neighbours 1 Be at 2.02 Å, 3 La at 2.86–2.95 Å
Volume 271.0 Å³ per formula unit, formation energy -1.973 eV/atom

### Mg149Tb
Space group P-6m2 (No. 187), 150 atoms in the conventional cell
Cell: a = 15.913 Å, c = 15.571 Å
Tb ×1 at 0.0000 0.0000 0.0000; neighbours 12 Mg at 3.23 Å
Mg ×3 at 0.5999 0.1999 0.0000; neighbours 12 Mg at 3.16–3.19 Å
Mg ×3 at 0.7992 0.2008 0.0000; neighbours 12 Mg at 3.16–3.21 Å
Mg ×6 at 0.2017 0.2046 0.0000; neighbours 11 Mg at 3.14–3.30 Å, 1 Tb at 3.23 Å
Mg ×6 at 0.0002 0.4003 0.0000; neighbours 12 Mg at 3.14–3.19 Å
Mg ×3 at 0.2015 0.4030 0.0000; neighbours 12 Mg at 3.15–3.20 Å
Mg ×3 at 0.3998 0.6002 0.0000; neighbours 12 Mg at 3.15–3.19 Å
Mg ×6 at 0.2637 0.1318 0.1647; neighbours 12 Mg at 3.15–3.22 Å
Mg ×2 at 0.6667 0.3333 0.1664; neighbours 12 Mg at 3.18–3.19 Å
Mg ×12 at 0.4658 0.1329 0.1666; neighbours 12 Mg at 3.17–3.21 Å
Mg ×6 at 0.0666 0.5333 0.1672; neighbours 12 Mg at 3.15–3.19 Å
Mg ×6 at 0.2671 0.5343 0.1674; neighbours 12 Mg at 3.16–3.18 Å
Mg ×12 at 0.2680 0.3356 0.1676; neighbours 12 Mg at 3.15–3.21 Å
Mg ×6 at 0.0678 0.1356 0.1689; neighbours 11 Mg at 3.15–3.24 Å, 1 Tb at 3.23 Å
Mg ×6 at 0.3998 0.1999 0.3331; neighbours 12 Mg at 3.17–3.22 Å
Mg ×6 at 0.6001 0.2001 0.3330; neighbours 12 Mg at 3.18 Å
Mg ×12 at 0.7996 0.0001 0.3334; neighbours 12 Mg at 3.15–3.19 Å
Mg ×12 at 0.4003 0.0002 0.3337; neighbours 12 Mg at 3.17–3.19 Å
Mg ×6 at 0.4000 0.6000 0.3338; neighbours 12 Mg at 3.17 Å
Mg ×6 at 0.2002 0.4003 0.3340; neighbours 12 Mg at 3.17–3.19 Å
Mg ×2 at 0.0000 0.0000 0.3345; neighbours 12 Mg at 3.17–3.19 Å
Mg ×3 at 0.8666 0.1334 0.5000; neighbours 12 Mg at 3.18 Å
Mg ×3 at 0.0668 0.1336 0.5000; neighbours 12 Mg at 3.17–3.19 Å
Mg ×6 at 0.6669 0.1339 0.5000; neighbours 12 Mg at 3.17–3.19 Å
Mg ×1 at 0.6667 0.3333 0.5000; neighbours 12 Mg at 3.18 Å
Mg ×6 at 0.2669 0.3334 0.5000; neighbours 12 Mg at 3.17 Å
Mg ×3 at 0.0664 0.5332 0.5000; neighbours 12 Mg at 3.17 Å
Mg ×3 at 0.2667 0.5334 0.5000; neighbours 12 Mg at 3.17–3.19 Å
Volume 3414.6 Å³ per formula unit, formation energy 0.000 eV/atom

### BaSrMgFe4O8
Space group Cm (No. 8), 30 atoms in the conventional cell
Cell: a = 5.523 Å, b = 9.669 Å, c = 8.029 Å, β = 92.81 °
Ba ×2 at 0.9139 0.0000 0.0532; neighbours 10 O at 2.51–3.31 Å
Sr ×2 at 0.4719 0.5000 0.5124; neighbours 6 O at 2.49–2.64 Å
Mg ×2 at 0.3750 0.0000 0.8150; neighbours 5 O at 1.95–2.12 Å
Fe ×4 at 0.4415 0.1665 0.2303; neighbours 4 O at 1.87–1.91 Å
Fe ×4 at 0.6079 0.2167 0.7880; neighbours 4 O at 1.84–2.20 Å
O ×4 at 0.7675 0.3479 0.6691; neighbours 2 Fe at 1.84–2.16 Å, 1 Mg at 1.95 Å, 1 Sr at 2.49 Å
O ×2 at 0.7218 0.0000 0.7637; neighbours 1 Mg at 1.98 Å, 2 Fe at 2.20 Å, 1 Sr at 2.50 Å, 1 Ba at 2.51 Å
O ×4 at 0.7757 0.1716 0.2891; neighbours 2 Fe at 1.88 Å, 1 Sr at 2.64 Å, 1 Ba at 2.66 Å
O ×2 at 0.7923 0.5000 0.2855; neighbours 2 Fe at 1.87 Å, 1 Sr at 2.60 Å, 1 Ba at 2.73 Å
O ×4 at 0.9310 0.3389 0.9923; neighbours 2 Fe at 1.91–2.02 Å, 1 Mg at 2.12 Å, 3 Ba at 3.11–3.31 Å
Volume 214.1 Å³ per formula unit, formation energy -2.033 eV/atom

### MgEr2Cu2
Space group P4/mbm (No. 127), 10 atoms in the conventional cell
Cell: a = 7.564 Å, c = 3.634 Å
Er ×4 at 0.6695 0.1695 0.5000; neighbours 6 Cu at 2.87–2.89 Å, 4 Mg at 3.35 Å, 7 Er at 3.63–3.97 Å
Mg ×2 at 0.5000 0.5000 0.0000; neighbours 4 Cu at 3.00 Å, 8 Er at 3.35 Å
Cu ×4 at 0.1232 0.6232 0.0000; neighbours 1 Cu at 2.64 Å, 6 Er at 2.87–2.89 Å, 2 Mg at 3.00 Å
Volume 104.0 Å³ per formula unit, formation energy -0.241 eV/atom

### LaIr3
Space group R-3m (No. 166), 36 atoms in the conventional cell
Cell: a = 5.365 Å, c = 26.347 Å
La ×6 at 0.0000 0.0000 0.8600; neighbours 12 Ir at 3.11–3.35 Å, 4 La at 3.40–3.69 Å
La ×3 at 0.0000 0.0000 0.0000; neighbours 18 Ir at 3.10–3.42 Å, 2 La at 3.69 Å
Ir ×18 at 0.9969 0.4985 0.9194; neighbours 7 Ir at 2.61–2.74 Å, 5 La at 3.11–3.42 Å
Ir ×6 at 0.0000 0.0000 0.6679; neighbours 9 Ir at 2.61–3.10 Å, 3 La at 3.10 Å
Ir ×3 at 0.6667 0.3333 0.8333; neighbours 6 Ir at 2.74 Å, 6 La at 3.18 Å
Volume 73.0 Å³ per formula unit, formation energy -0.461 eV/atom

### EuGeS3
Space group P-1 (No. 2), 30 atoms in the conventional cell
Cell: a = 8.368 Å, b = 8.436 Å, c = 11.741 Å, α = 69.10 °, β = 89.23 °, γ = 75.36 °
Eu ×2 at 0.2456 0.7603 0.4999; neighbours 8 S at 2.98–3.21 Å
Eu ×2 at 0.4252 0.2399 0.8118; neighbours 6 S at 2.90–3.01 Å
Eu ×2 at 0.8936 0.1259 0.1364; neighbours 7 S at 2.99–3.21 Å
Ge ×2 at 0.9074 0.3548 0.8039; neighbours 4 S at 2.17–2.24 Å
Ge ×2 at 0.2303 0.2540 0.4684; neighbours 4 S at 2.16–2.25 Å
Ge ×2 at 0.5544 0.7055 0.8136; neighbours 4 S at 2.17–2.26 Å
S ×2 at 0.6088 0.6314 0.4627; neighbours 1 Ge at 2.16 Å, 3 Eu at 3.00–3.09 Å
S ×2 at 0.7837 0.5043 0.9187; neighbours 2 Ge at 2.23 Å, 1 Eu at 3.21 Å
S ×2 at 0.0048 0.4605 0.3576; neighbours 2 Ge at 2.24–2.25 Å, 1 Eu at 3.21 Å
S ×2 at 0.3535 0.6128 0.7670; neighbours 1 Ge at 2.18 Å, 3 Eu at 2.90–3.14 Å
S ×2 at 0.8791 0.9384 0.4037; neighbours 1 Ge at 2.17 Å, 3 Eu at 2.99–3.08 Å
S ×2 at 0.1207 0.1832 0.9308; neighbours 1 Ge at 2.17 Å, 3 Eu at 2.95–3.03 Å
S ×2 at 0.6411 0.8913 0.6490; neighbours 2 Ge at 2.25 Å, 1 Eu at 3.21 Å
S ×2 at 0.7759 0.1854 0.7650; neighbours 1 Ge at 2.18 Å, 3 Eu at 2.93–3.18 Å
S ×2 at 0.4563 0.8600 0.9246; neighbours 1 Ge at 2.17 Å, 3 Eu at 2.94–3.01 Å
Volume 124.4 Å³ per formula unit, formation energy -1.293 eV/atom

# Crystal structures of BeGa2O4 (±5 kJ/mol)

A) P3_2, 76.8 Å³ per formula unit, energy above the lowest 0.0 kJ/mol; a = 7.733 Å, c = 8.903 Å
   Be: 4 O at 1.63–1.68 Å
   Ga: 4 O at 1.82–1.87 Å
   O: 0 to 2 Be at 1.63–1.68 Å, 1 to 3 Ga at 1.82–1.87 Å
B) P2_1, 76.9 Å³ per formula unit, energy above the lowest 85.1 kJ/mol; a = 5.051 Å, b = 5.788 Å, c = 10.522 Å, β = 90.5 °
   Be: 4 O at 1.60–1.69 Å
   Ga: 4 O at 1.78–1.90 Å
   O: 1 Be at 1.60–1.69 Å, 2 Ga at 1.78–1.90 Å
C) P2_1/m, 77.9 Å³ per formula unit, energy above the lowest 23.5 kJ/mol; a = 7.709 Å, b = 3.002 Å, c = 7.712 Å, β = 119.2 °
   Be: 4 O at 1.64–1.70 Å
   Ga: 4 O at 1.80–1.87 Å
   O: 0 to 2 Be at 1.64–1.70 Å, 1 to 3 Ga at 1.80–1.87 Å

# Relaxed crystal structure (±3 kJ/mol per atom)

### CaBeGd2O5
Space group Pna2_1 (No. 33), 36 atoms in the conventional cell
Cell: a = 9.235 Å, b = 6.331 Å, c = 7.007 Å
Ca ×4 at 0.6758 0.0809 0.9810; neighbours 9 O at 2.44–2.74 Å
Gd ×4 at 0.5231 0.5973 0.7465; neighbours 8 O at 2.24–2.76 Å
Gd ×4 at 0.1722 0.4266 0.5266; neighbours 9 O at 2.38–2.73 Å
Be ×4 at 0.3963 0.1934 0.7484; neighbours 4 O at 1.58–1.66 Å
O ×4 at 0.2753 0.6673 0.7488; neighbours 4 Gd at 2.33–2.76 Å, 2 Ca at 2.44–2.50 Å
O ×4 at 0.9898 0.5226 0.7503; neighbours 1 Be at 1.62 Å, 3 Gd at 2.38–2.47 Å, 2 Ca at 2.45 Å
O ×4 at 0.0714 0.8163 0.0551; neighbours 1 Be at 1.59 Å, 4 Gd at 2.27–2.73 Å, 1 Ca at 2.74 Å
O ×4 at 0.5721 0.6925 0.4450; neighbours 1 Be at 1.58 Å, 3 Gd at 2.24–2.65 Å, 2 Ca at 2.45–2.71 Å
O ×4 at 0.2202 0.1392 0.7484; neighbours 1 Be at 1.66 Å, 3 Gd at 2.36–2.57 Å, 2 Ca at 2.44–2.53 Å
Volume 102.4 Å³ per formula unit, formation energy -3079 kJ/mol

# Crystal structures of BeCo2Ge (±0.6 kcal/mol)

a) P4/mmm, 41.3 Å³ per formula unit, energy above the lowest 9.6 kcal/mol
   Be: 8 Co at 2.34 Å, 2 Ge at 2.66 Å
   Co: 4 Be at 2.34 Å, 4 Ge at 2.41 Å, 6 Co at 2.55–2.78 Å
   Ge: 8 Co at 2.41 Å, 2 Be at 2.66 Å, 4 Ge at 2.78 Å
b) Fm-3m, 41.1 Å³ per formula unit, energy above the lowest 0.0 kcal/mol
   Be: 8 Co at 2.37 Å
   Co: 4 Ge at 2.37 Å, 4 Be at 2.37 Å, 6 Co at 2.74 Å
   Ge: 8 Co at 2.37 Å

# Relaxed crystal structures (±0.05 eV per atom)

### Ca2Be3Ge3
Space group Cmmm (No. 65), 16 atoms in the conventional cell
Cell: a = 4.615 Å, b = 4.658 Å, c = 12.805 Å
Ca ×4 at 0.0000 0.5000 0.7541; neighbours 5 Ge at 3.07–3.15 Å, 5 Be at 3.09–3.25 Å, 4 Ca at 3.28 Å
Be ×4 at 0.5000 0.5000 0.0853; neighbours 1 Be at 2.19 Å, 4 Ge at 2.55–2.57 Å, 4 Ca at 3.09–3.11 Å
Be ×2 at 0.0000 0.5000 0.5000; neighbours 8 Ge at 2.61–2.63 Å, 2 Ca at 3.25 Å
Ge ×2 at 0.0000 0.5000 0.0000; neighbours 8 Be at 2.55–2.57 Å, 2 Ca at 3.15 Å
Ge ×4 at 0.0000 0.0000 0.4043; neighbours 1 Ge at 2.45 Å, 4 Be at 2.61–2.63 Å, 4 Ca at 3.07–3.09 Å
Volume 137.6 Å³ per formula unit, formation energy 1.26 eV per formula unit

### K3DyCl6
Space group P2_1/c (No. 14), 40 atoms in the conventional cell
Cell: a = 12.944 Å, b = 7.712 Å, c = 12.406 Å, β = 110.31 °
K ×4 at 0.3112 0.5495 0.2667; neighbours 8 Cl at 2.96–3.84 Å
K ×4 at 0.1108 0.9515 0.3743; neighbours 8 Cl at 3.15–3.96 Å
K ×4 at 0.3234 0.0818 0.1092; neighbours 8 Cl at 3.05–3.61 Å
Dy ×2 at 0.5000 0.0000 0.5000; neighbours 6 Cl at 2.62–2.65 Å
Dy ×2 at 0.0000 0.0000 0.0000; neighbours 6 Cl at 2.60–2.68 Å
Cl ×4 at 0.0991 0.5326 0.3504; neighbours 1 Dy at 2.61 Å, 4 K at 3.21–3.61 Å
Cl ×4 at 0.3545 0.7372 0.9985; neighbours 1 Dy at 2.62 Å, 4 K at 3.08–3.84 Å
Cl ×4 at 0.3303 0.1996 0.3902; neighbours 1 Dy at 2.64 Å, 4 K at 3.07–3.57 Å
Cl ×4 at 0.4981 0.3693 0.1972; neighbours 1 Dy at 2.65 Å, 4 K at 3.08–3.41 Å
Cl ×4 at 0.1587 0.8333 0.1528; neighbours 1 Dy at 2.60 Å, 4 K at 2.96–3.96 Å
Cl ×4 at 0.1080 0.2977 0.0737; neighbours 1 Dy at 2.68 Å, 4 K at 3.14–3.47 Å
Volume 290.3 Å³ per formula unit, formation energy -24.59 eV per formula unit

### MgGd8Ni2Al
Space group Imm2 (No. 44), 48 atoms in the conventional cell
Cell: a = 9.556 Å, b = 9.636 Å, c = 13.574 Å
Gd ×4 at 0.3045 0.5000 0.3485; neighbours 3 Ni at 2.80–2.82 Å, 2 Mg at 3.44 Å, 9 Gd at 3.47–3.78 Å, 1 Al at 3.48 Å
Gd ×4 at 0.0000 0.8003 0.6517; neighbours 3 Ni at 2.80–2.82 Å, 1 Mg at 3.37 Å, 2 Al at 3.39 Å, 9 Gd at 3.45–3.85 Å
Gd ×8 at 0.3096 0.1921 0.5000; neighbours 2 Ni at 2.80 Å, 1 Mg at 3.46 Å, 1 Al at 3.49 Å, 10 Gd at 3.57–3.70 Å
Gd ×2 at 0.0000 0.5000 0.1870; neighbours 2 Ni at 2.79 Å, 2 Mg at 3.57 Å, 10 Gd at 3.62–3.64 Å
Gd ×2 at 0.0000 0.5000 0.8053; neighbours 2 Ni at 2.82 Å, 2 Al at 3.37 Å, 10 Gd at 3.57–3.70 Å
Gd ×8 at 0.6868 0.3158 0.7480; neighbours 1 Al at 3.22 Å, 1 Mg at 3.39 Å, 10 Gd at 3.45–3.62 Å, 2 Ni at 3.48–3.50 Å
Gd ×2 at 0.5000 0.5000 0.5639; neighbours 2 Al at 3.28 Å, 10 Gd at 3.47–3.59 Å, 2 Ni at 3.49 Å
Gd ×2 at 0.5000 0.5000 0.9359; neighbours 2 Mg at 3.33 Å, 2 Ni at 3.46 Å, 10 Gd at 3.51–3.60 Å
Mg ×4 at 0.0000 0.3458 0.4265; neighbours 1 Mg at 2.97 Å, 2 Al at 3.00 Å, 9 Gd at 3.33–3.57 Å
Al ×4 at 0.8425 0.5000 0.5828; neighbours 2 Mg at 3.00 Å, 1 Al at 3.01 Å, 9 Gd at 3.22–3.49 Å
Ni ×4 at 0.7154 0.5000 0.1411; neighbours 9 Gd at 2.79–3.50 Å
Ni ×4 at 0.5000 0.7164 0.3577; neighbours 9 Gd at 2.80–3.49 Å
Volume 312.5 Å³ per formula unit, formation energy -2.94 eV per formula unit

# Crystal structures of Mg2Be3H13P3O19 (±30 kJ/mol)

A) P1, 352.6 Å³ per formula unit, energy above the lowest 414.9 kJ/mol; a = 8.205 Å, b = 9.940 Å, c = 9.947 Å, α = 60.4 °, β = 89.9 °, γ = 89.9 °
   Mg: 6 O at 2.05–2.16 Å
   Be: 4 O at 1.57–1.78 Å
   P: 4 O at 1.52–1.55 Å
   H: 0 to 1 O at 0.96–0.99 Å, 0 to 1 H at 0.73 Å
   O: 0 to 1 P at 1.52–1.55 Å, 0 to 3 Be at 1.57–1.78 Å, 0 to 2 Mg at 2.05–2.16 Å, 0 to 2 H at 0.96–0.99 Å
B) P6_3, 341.1 Å³ per formula unit, energy above the lowest 0.0 kJ/mol; a = 9.883 Å, c = 8.066 Å
   Mg: 6 O at 2.06–2.11 Å
   Be: 4 O at 1.59–1.73 Å
   P: 4 O at 1.52–1.54 Å
   H: 1 O at 0.97–0.98 Å
   O: 0 to 1 P at 1.52–1.54 Å, 0 to 3 Be at 1.59–1.73 Å, 0 to 2 Mg at 2.06–2.11 Å, 0 to 2 H at 0.97–0.98 Å

# Relaxed crystal structures (±5 kJ/mol per atom)

BeH
Space group R-3m (No. 166), 12 atoms in the conventional cell
Cell: a = 2.248 Å, c = 20.246 Å
Be ×3 at 0.3333 0.6667 0.6667; neighbours 6 Be at 2.25 Å
Be ×3 at 0.0000 0.0000 0.5000; neighbours 6 H at 1.57 Å
H ×6 at 0.3333 0.6667 0.7895; neighbours 3 Be at 1.57 Å
Volume 14.8 Å³ per formula unit, formation energy 42 kJ/mol

KBeH3
Space group P2_1/m (No. 11), 10 atoms in the conventional cell
Cell: a = 4.456 Å, b = 5.382 Å, c = 6.836 Å, β = 107.21 °
K ×2 at 0.4033 0.7500 0.7288; neighbours 9 H at 2.63–2.95 Å
Be ×2 at 0.9993 0.7500 0.2544; neighbours 3 H at 1.39 Å
H ×4 at 0.1439 0.9734 0.3298; neighbours 1 Be at 1.39 Å, 3 K at 2.63–2.89 Å
H ×2 at 0.3077 0.2500 0.8760; neighbours 1 Be at 1.39 Å, 3 K at 2.63–2.95 Å
Volume 78.3 Å³ per formula unit, formation energy -87 kJ/mol

K2BeH4S2O10
Space group P2_1/c (No. 14), 76 atoms in the conventional cell
Cell: a = 11.037 Å, b = 11.453 Å, c = 7.244 Å, β = 95.52 °
K ×4 at 0.0909 0.2427 0.9747; neighbours 9 O at 2.71–3.49 Å
K ×4 at 0.3890 0.0975 0.3180; neighbours 8 O at 2.64–3.05 Å
Be ×4 at 0.7665 0.0839 0.0929; neighbours 4 O at 1.59–1.63 Å
H ×4 at 0.9107 0.4813 0.8046; neighbours 1 O at 0.98 Å
H ×4 at 0.8107 0.4143 0.9074; neighbours 1 O at 0.98 Å
H ×4 at 0.7035 0.2279 0.6171; neighbours 1 O at 0.98 Å
H ×4 at 0.5923 0.1881 0.0376; neighbours 1 O at 0.99 Å
S ×4 at 0.8744 0.0530 0.7560; neighbours 4 O at 1.45–1.50 Å
S ×4 at 0.3657 0.1135 0.8251; neighbours 4 O at 1.45–1.52 Å
O ×4 at 0.2298 0.5949 0.8702; neighbours 1 S at 1.48 Å, 1 K at 2.87 Å
O ×4 at 0.1279 0.4263 0.7358; neighbours 1 S at 1.45 Å, 3 K at 2.71–2.90 Å
O ×4 at 0.9894 0.0955 0.6943; neighbours 1 S at 1.47 Å, 2 K at 2.75–2.79 Å
O ×4 at 0.8651 0.1051 0.9437; neighbours 1 S at 1.50 Å, 1 Be at 1.62 Å, 1 K at 2.94 Å
O ×4 at 0.4235 0.0456 0.6888; neighbours 1 S at 1.45 Å, 2 K at 2.64–2.74 Å
O ×4 at 0.2677 0.1871 0.7385; neighbours 1 S at 1.46 Å, 3 K at 2.72–2.84 Å
O ×4 at 0.4525 0.1855 0.9417; neighbours 1 S at 1.47 Å, 2 K at 2.71–3.05 Å
O ×4 at 0.3107 0.0310 0.9579; neighbours 1 S at 1.52 Å, 1 Be at 1.59 Å, 2 K at 2.77–3.44 Å
O ×4 at 0.6733 0.1917 0.1077; neighbours 2 H at 0.98 Å, 1 Be at 1.62 Å
O ×4 at 0.8498 0.0816 0.2915; neighbours 2 H at 0.98 Å, 1 Be at 1.63 Å, 1 K at 3.49 Å
Volume 227.9 Å³ per formula unit, formation energy -3370 kJ/mol